## Crystal structures (computed, machine-learned potential, ±3 kJ/mol per atom)

PN2O4F
Space group P2_1/c (No. 14), 32 atoms in the conventional cell
Cell: a = 4.532 Å, b = 7.892 Å, c = 13.931 Å, β = 95.96 °
P ×4 at 0.3679 0.0349 0.1350; neighbours 3 O at 1.45–2.00 Å, 1 F at 1.53 Å
N ×4 at 0.5023 0.0481 0.5281; neighbours 1 N at 1.09 Å
N ×4 at 0.0119 0.7660 0.1896; neighbours 2 O at 1.16–1.23 Å
O ×4 at 0.4931 0.1496 0.2096; neighbours 1 P at 1.45 Å
O ×4 at 0.4977 0.8930 0.0881; neighbours 1 P at 1.45 Å
O ×4 at 0.0916 0.9099 0.2134; neighbours 1 N at 1.23 Å, 1 P at 2.00 Å
O ×4 at 0.9569 0.1813 0.3769; neighbours 1 N at 1.16 Å
F ×4 at 0.8964 0.6140 0.4265; neighbours 1 P at 1.53 Å
Volume 123.9 Å³ per formula unit, formation energy -765 kJ/mol

Tb4SiBr6
Space group Pbam (No. 55), 22 atoms in the conventional cell
Cell: a = 13.078 Å, b = 13.857 Å, c = 4.046 Å
Tb ×4 at 0.1203 0.8398 0.5000; neighbours 1 Si at 2.72 Å, 5 Br at 2.89–2.94 Å
Tb ×4 at 0.1190 0.0795 0.0000; neighbours 2 Si at 2.78 Å, 4 Br at 2.94 Å
Si ×2 at 0.0000 0.0000 0.5000; neighbours 6 Tb at 2.72–2.78 Å
Br ×4 at 0.2434 0.6625 0.5000; neighbours 3 Tb at 2.94 Å
Br ×4 at 0.2582 0.9118 0.0000; neighbours 3 Tb at 2.89–2.95 Å
Br ×4 at 0.0017 0.7411 0.0000; neighbours 3 Tb at 2.89–2.94 Å
Volume 366.7 Å³ per formula unit, formation energy -1881 kJ/mol

Li2Co5Fe3O16
Space group P2/m (No. 10), 26 atoms in the conventional cell
Cell: a = 4.952 Å, b = 2.807 Å, c = 18.261 Å, β = 94.57 °
Li ×2 at 0.7465 0.0000 0.2421; neighbours 6 O at 2.02–2.20 Å
Fe ×2 at 0.1300 0.0000 0.3738; neighbours 6 O at 1.84–1.91 Å
Fe ×1 at 0.0000 0.5000 0.5000; neighbours 6 O at 1.88 Å
Co ×2 at 0.7554 0.5000 0.7504; neighbours 6 O at 1.86–1.90 Å
Co ×2 at 0.6373 0.0000 0.8765; neighbours 6 O at 1.85–1.92 Å
Co ×1 at 0.5000 0.5000 0.0000; neighbours 6 O at 1.87 Å
O ×2 at 0.7276 0.5000 0.5667; neighbours 3 Fe at 1.88 Å
O ×2 at 0.6024 0.0000 0.6909; neighbours 1 Fe at 1.84 Å, 2 Co at 1.89 Å, 1 Li at 2.20 Å
O ×2 at 0.6347 0.0000 0.0598; neighbours 3 Co at 1.85–1.87 Å
O ×2 at 0.4818 0.5000 0.8148; neighbours 3 Co at 1.86–1.92 Å, 2 Li at 2.03 Å
O ×2 at 0.1441 0.0000 0.5596; neighbours 3 Fe at 1.88 Å
O ×2 at 0.2270 0.5000 0.0656; neighbours 3 Co at 1.85–1.88 Å
O ×2 at 0.9648 0.5000 0.3147; neighbours 1 Co at 1.90 Å, 2 Fe at 1.91 Å, 2 Li at 2.16 Å
O ×2 at 0.0956 0.0000 0.1921; neighbours 3 Co at 1.87–1.89 Å, 1 Li at 2.02 Å
Volume 253.0 Å³ per formula unit, formation energy -3177 kJ/mol

Li3Fe2C2P2O14
Space group P1 (No. 1), 46 atoms in the conventional cell
Cell: a = 8.022 Å, b = 8.139 Å, c = 8.221 Å, α = 93.17 °, β = 93.80 °, γ = 103.46 °
Li ×1 at 0.5250 0.2907 0.8948; neighbours 4 O at 1.88–2.20 Å
Li ×1 at 0.0247 0.7692 0.9028; neighbours 4 O at 1.96–2.11 Å
Li ×1 at 0.8697 0.4062 0.7282; neighbours 5 O at 1.93–2.29 Å
Li ×1 at 0.3427 0.4053 0.2925; neighbours 5 O at 1.96–2.45 Å
Li ×1 at 0.4679 0.7227 0.1018; neighbours 4 O at 1.90–2.05 Å
Li ×1 at 0.9686 0.2167 0.1050; neighbours 4 O at 1.97–2.07 Å
Fe ×1 at 0.2761 0.5240 0.6794; neighbours 6 O at 1.90–2.10 Å
Fe ×1 at 0.7743 0.0192 0.6617; neighbours 6 O at 1.84–2.09 Å
Fe ×1 at 0.2266 0.9730 0.3351; neighbours 6 O at 1.83–2.13 Å
Fe ×1 at 0.7370 0.4823 0.3247; neighbours 6 O at 1.94–2.11 Å
P ×1 at 0.4911 0.2487 0.5779; neighbours 4 O at 1.52–1.54 Å
P ×1 at 0.9979 0.7424 0.5856; neighbours 4 O at 1.52–1.54 Å
P ×1 at 0.0092 0.2540 0.4195; neighbours 4 O at 1.53 Å
P ×1 at 0.5076 0.7568 0.4168; neighbours 4 O at 1.50–1.55 Å
C ×1 at 0.2074 0.4471 0.9591; neighbours 3 O at 1.26–1.30 Å
C ×1 at 0.6972 0.9638 0.9367; neighbours 3 O at 1.22–1.32 Å
C ×1 at 0.2944 0.0435 0.0570; neighbours 3 O at 1.22–1.33 Å
C ×1 at 0.7957 0.5353 0.0422; neighbours 3 O at 1.26–1.31 Å
O ×1 at 0.3383 0.5688 0.9323; neighbours 1 C at 1.30 Å, 1 Li at 1.90 Å, 1 Fe at 2.10 Å
O ×1 at 0.8288 0.0832 0.9119; neighbours 1 C at 1.29 Å, 1 Li at 1.99 Å, 1 Fe at 2.09 Å
O ×1 at 0.3500 0.0933 0.9295; neighbours 1 C at 1.22 Å, 1 Li at 1.92 Å
O ×1 at 0.1063 0.3859 0.8306; neighbours 1 C at 1.29 Å, 1 Li at 2.07 Å, 1 Fe at 2.08 Å
O ×1 at 0.8370 0.5638 0.8999; neighbours 1 C at 1.26 Å, 2 Li at 1.93–1.97 Å
O ×1 at 0.6196 0.8904 0.7956; neighbours 1 C at 1.32 Å, 1 Fe at 1.89 Å
O ×1 at 0.4218 0.3611 0.6987; neighbours 1 P at 1.53 Å, 1 Li at 1.94 Å, 1 Fe at 1.97 Å
O ×1 at 0.6430 0.2088 0.6801; neighbours 1 P at 1.54 Å, 1 Fe at 2.06 Å, 2 Li at 2.13–2.20 Å
O ×1 at 0.1315 0.6897 0.6994; neighbours 1 P at 1.53 Å, 1 Fe at 1.98 Å, 1 Li at 2.07 Å
O ×1 at 0.9325 0.8694 0.6936; neighbours 1 P at 1.53 Å, 1 Fe at 1.97 Å, 1 Li at 2.11 Å
O ×1 at 0.3523 0.0857 0.5258; neighbours 1 P at 1.54 Å, 1 Fe at 1.88 Å
O ×1 at 0.9375 0.1883 0.5779; neighbours 1 P at 1.53 Å, 1 Fe at 1.86 Å, 1 Li at 2.29 Å
O ×1 at 0.4362 0.6764 0.5655; neighbours 1 P at 1.50 Å, 1 Fe at 1.90 Å
O ×1 at 0.8542 0.5829 0.5331; neighbours 1 P at 1.54 Å, 1 Fe at 1.94 Å, 1 Li at 2.23 Å
O ×1 at 0.1665 0.4008 0.4688; neighbours 1 P at 1.54 Å, 1 Fe at 1.99 Å, 1 Li at 2.09 Å
O ×1 at 0.5439 0.3390 0.4256; neighbours 1 P at 1.52 Å, 1 Fe at 1.97 Å, 1 Li at 2.08 Å
O ×1 at 0.0687 0.8167 0.4310; neighbours 1 P at 1.52 Å, 1 Fe at 1.83 Å
O ×1 at 0.6618 0.9079 0.4701; neighbours 1 P at 1.55 Å, 1 Fe at 1.84 Å
O ×1 at 0.0624 0.1199 0.3101; neighbours 1 P at 1.53 Å, 1 Fe at 1.98 Å, 1 Li at 2.07 Å
O ×1 at 0.3761 0.8164 0.3049; neighbours 1 P at 1.53 Å, 1 Fe at 1.96 Å, 1 Li at 2.05 Å
O ×1 at 0.8744 0.3104 0.3102; neighbours 1 P at 1.53 Å, 1 Fe at 1.98 Å, 1 Li at 2.07 Å
O ×1 at 0.5621 0.6280 0.2997; neighbours 1 P at 1.54 Å, 2 Li at 2.02–2.21 Å, 1 Fe at 2.04 Å
O ×1 at 0.3660 0.1210 0.1997; neighbours 1 C at 1.33 Å, 1 Fe at 1.90 Å, 1 Li at 2.45 Å
O ×1 at 0.1843 0.3908 0.0971; neighbours 1 C at 1.26 Å, 2 Li at 1.96 Å
O ×1 at 0.8765 0.6256 0.1690; neighbours 1 C at 1.28 Å, 1 Fe at 2.00 Å
O ×1 at 0.6456 0.9179 0.0666; neighbours 1 C at 1.22 Å, 1 Li at 1.92 Å
O ×1 at 0.6689 0.4111 0.0738; neighbours 1 C at 1.31 Å, 1 Li at 1.88 Å, 1 Fe at 2.11 Å
O ×1 at 0.1689 0.9182 0.0789; neighbours 1 C at 1.29 Å, 1 Li at 1.96 Å, 1 Fe at 2.13 Å
Volume 259.8 Å³ per formula unit, formation energy -4454 kJ/mol